# Relaxed crystal structures (calculated, from a machine-learned potential, ±1.2 kcal/mol per atom)

### Co2O3F
Space group C2 (No. 5), 36 atoms in the conventional cell
Cell: a = 8.310 Å, b = 6.256 Å, c = 6.652 Å, β = 110.06 °
Co ×4 at 0.6675 1.0000 0.1660; neighbours 4 O at 1.81–1.88 Å, 2 F at 2.02 Å
Co ×4 at 0.6650 0.9788 0.6648; neighbours 5 O at 1.80–1.87 Å, 1 F at 1.95 Å
Co ×2 at 0.5000 0.5138 0.5000; neighbours 4 O at 1.82 Å, 2 F at 1.94 Å
Co ×2 at 0.5000 0.5269 0.0000; neighbours 5 O at 1.81–1.87 Å, 1 F at 1.89 Å
O ×4 at 0.5659 0.9870 0.3691; neighbours 3 Co at 1.82–1.85 Å
O ×4 at 0.8976 0.0058 0.7030; neighbours 3 Co at 1.83–1.87 Å
O ×4 at 0.2336 0.0067 0.0378; neighbours 3 Co at 1.81–1.87 Å
O ×4 at 0.6660 0.6911 0.6669; neighbours 3 Co at 1.80–1.88 Å
O ×2 at 0.5000 0.8156 0.0000; neighbours 3 Co at 1.81–1.85 Å
F ×4 at 0.6546 0.2905 0.6556; neighbours 3 Co at 1.94–2.03 Å
F ×2 at 0.5000 0.2242 0.0000; neighbours 3 Co at 1.89–2.02 Å
Volume 54.1 Å³ per formula unit, formation energy -172 kcal/mol

---

### Ca4TiSn3Si4O20
Space group P-1 (No. 2), 32 atoms in the conventional cell
Cell: a = 6.618 Å, b = 7.860 Å, c = 7.903 Å, α = 67.98 °, β = 86.84 °, γ = 86.28 °
Ca ×2 at 0.6060 0.2219 0.5551; neighbours 8 O at 2.25–2.90 Å
Ca ×2 at 0.1255 0.7154 0.0401; neighbours 7 O at 2.22–2.71 Å
Ti ×1 at 0.5000 0.0000 0.0000; neighbours 6 O at 1.84–2.03 Å
Si ×2 at 0.8742 0.9438 0.3057; neighbours 4 O at 1.63 Å
Si ×2 at 0.3750 0.4425 0.8080; neighbours 4 O at 1.63 Å
Sn ×1 at 0.0000 0.5000 0.5000; neighbours 6 O at 1.94–2.09 Å
Sn ×2 at 0.7492 0.7515 0.7507; neighbours 6 O at 1.94–2.09 Å
O ×2 at 0.8763 0.5387 0.7113; neighbours 2 Sn at 1.94 Å, 1 Ca at 2.22 Å
O ×2 at 0.3801 0.0415 0.1979; neighbours 1 Ti at 1.84 Å, 1 Sn at 1.95 Å, 1 Ca at 2.25 Å
O ×2 at 0.4566 0.7300 0.1425; neighbours 1 Si at 1.64 Å, 1 Ti at 2.03 Å, 2 Ca at 2.40–2.56 Å
O ×2 at 0.9507 0.2231 0.6491; neighbours 1 Si at 1.64 Å, 1 Sn at 2.09 Å, 2 Ca at 2.44–2.69 Å
O ×2 at 0.7062 0.9020 0.4744; neighbours 1 Si at 1.64 Å, 1 Sn at 2.08 Å, 2 Ca at 2.40–2.85 Å
O ×2 at 0.2043 0.4039 0.9733; neighbours 1 Si at 1.63 Å, 1 Sn at 2.09 Å, 2 Ca at 2.45–2.71 Å
O ×2 at 0.4699 0.6411 0.7669; neighbours 1 Si at 1.63 Å, 1 Sn at 2.07 Å, 1 Ca at 2.43 Å
O ×2 at 0.9720 0.1403 0.2655; neighbours 1 Si at 1.63 Å, 1 Sn at 2.06 Å, 1 Ca at 2.36 Å
O ×2 at 0.2286 0.0286 0.8870; neighbours 1 Si at 1.64 Å, 1 Ti at 2.01 Å, 1 Ca at 2.42 Å
O ×2 at 0.7141 0.5326 0.3898; neighbours 1 Si at 1.64 Å, 1 Sn at 2.09 Å, 2 Ca at 2.43–2.90 Å
Volume 380.1 Å³ per formula unit, formation energy -2221 kcal/mol

---

### La3Pm
Space group I4/mmm (No. 139), 8 atoms in the conventional cell
Cell: a = 5.241 Å, c = 10.460 Å
La ×2 at 0.0000 0.0000 0.5000; neighbours 8 La at 3.70 Å, 4 Pm at 3.71 Å
La ×4 at 0.5000 0.0000 0.7500; neighbours 4 Pm at 3.70 Å, 8 La at 3.70 Å
Pm ×2 at 0.0000 0.0000 0.0000; neighbours 12 La at 3.70 Å
Volume 143.6 Å³ per formula unit, formation energy 3 kcal/mol
Same arrangement of atoms: MoTc3, AgGa3, Ba3Sr, SmGd3

* * *

# Relaxed crystal structures (±0.05 eV per atom)

### AlNS2Cl6
Space group P2_1/m (No. 11), 40 atoms in the conventional cell
Cell: a = 6.041 Å, b = 13.383 Å, c = 12.442 Å, β = 97.27 °
Al ×2 at 0.1717 0.7500 0.5199; neighbours 4 Cl at 2.13 Å
Al ×2 at 0.0206 0.7500 0.0361; neighbours 4 Cl at 2.12–2.15 Å
S ×4 at 0.3672 0.4011 0.6618; neighbours 1 N at 1.54 Å, 1 Cl at 2.00 Å
S ×4 at 0.7497 0.4783 0.1532; neighbours 1 N at 1.53 Å, 1 Cl at 2.00 Å
N ×4 at 0.7416 0.9435 0.2427; neighbours 2 S at 1.53 Å
Cl ×2 at 0.6991 0.7500 0.0874; neighbours 1 Al at 2.12 Å
Cl ×4 at 0.9426 0.3822 0.4091; neighbours 1 Al at 2.13 Å
Cl ×4 at 0.1922 0.8844 0.0919; neighbours 1 Al at 2.15 Å
Cl ×2 at 0.0191 0.2500 0.1378; neighbours 1 Al at 2.15 Å
Cl ×2 at 0.0517 0.7500 0.3500; neighbours 1 Al at 2.15 Å
Cl ×4 at 0.6296 0.0152 0.6352; neighbours 1 S at 2.00 Å
Cl ×4 at 0.5055 0.8830 0.8482; neighbours 1 S at 2.00 Å
Cl ×2 at 0.5278 0.7500 0.5371; neighbours 1 Al at 2.13 Å
Volume 249.5 Å³ per formula unit, formation energy -7.81 eV per formula unit

---

### Ta3Co3C
Space group Fd-3m (No. 227), 112 atoms in the conventional cell, origin choice 2
Cell: a = 11.270 Å
Ta ×48 at 0.8750 0.0722 0.8750; neighbours 2 C at 2.15 Å, 6 Co at 2.74–2.83 Å, 8 Ta at 2.94–3.14 Å
Co ×16 at 0.0000 0.5000 0.0000; neighbours 6 Co at 2.41 Å, 6 Ta at 2.83 Å
Co ×32 at 0.5457 0.0457 0.2043; neighbours 6 Co at 2.41–2.53 Å, 6 Ta at 2.74–2.82 Å
C ×16 at 0.0000 0.5000 0.5000; neighbours 6 Ta at 2.15 Å
Volume 89.5 Å³ per formula unit, formation energy -2.79 eV per formula unit
Same arrangement of atoms: Mo3Co3C, Ti3Zn3C, W3Co3C, Hf3Zn3C

---

### Y4GeO10
Space group P1 (No. 1), 15 atoms in the conventional cell
Cell: a = 5.629 Å, b = 6.342 Å, c = 6.901 Å, α = 93.26 °, β = 108.48 °, γ = 110.05 °
Y ×1 at 0.8880 0.7125 0.8763; neighbours 8 O at 2.27–2.93 Å
Y ×1 at 0.1254 0.2724 0.1530; neighbours 7 O at 2.19–2.45 Å
Y ×1 at 0.5634 0.9642 0.2627; neighbours 7 O at 2.18–2.38 Å
Y ×1 at 0.4673 0.0603 0.7611; neighbours 7 O at 2.25–2.39 Å
Ge ×1 at 0.1080 0.4325 0.6501; neighbours 4 O at 1.74–1.79 Å
O ×1 at 0.9270 0.2811 0.3968; neighbours 1 Ge at 1.74 Å, 2 Y at 2.20–2.30 Å
O ×1 at 0.1297 0.7144 0.6679; neighbours 1 Ge at 1.74 Å, 2 Y at 2.25–2.27 Å
O ×1 at 0.7560 0.9637 0.0244; neighbours 4 Y at 2.19–2.29 Å
O ×1 at 0.2764 0.0503 0.0037; neighbours 4 Y at 2.23–2.35 Å
O ×1 at 0.3600 0.6096 0.1005; neighbours 1 O at 1.54 Å, 3 Y at 2.18–2.93 Å
O ×1 at 0.4337 0.4186 0.7316; neighbours 1 Ge at 1.77 Å, 2 Y at 2.36–2.43 Å
O ×1 at 0.6617 0.8588 0.5957; neighbours 3 Y at 2.38 Å
O ×1 at 0.3404 0.1258 0.4257; neighbours 3 Y at 2.30–2.35 Å
O ×1 at 0.1563 0.6463 0.1896; neighbours 1 O at 1.54 Å, 3 Y at 2.31–2.37 Å
O ×1 at 0.9026 0.3245 0.8019; neighbours 1 Ge at 1.79 Å, 3 Y at 2.36–2.52 Å
Volume 215.7 Å³ per formula unit, formation energy -42.94 eV per formula unit

---

### Ca3Rh2Ga3
Space group Pnma (No. 62), 32 atoms in the conventional cell
Cell: a = 8.082 Å, b = 14.783 Å, c = 5.784 Å
Ca ×8 at 0.5475 0.6091 0.6134; neighbours 4 Rh at 3.08–3.48 Å, 7 Ga at 3.10–3.42 Å, 7 Ca at 3.57–4.34 Å
Ca ×4 at 0.7001 0.7500 0.1171; neighbours 5 Ga at 2.96–3.36 Å, 4 Rh at 3.21–3.36 Å, 8 Ca at 3.74–4.32 Å
Ga ×4 at 0.8567 0.7500 0.5791; neighbours 2 Rh at 2.53 Å, 7 Ca at 2.96–3.36 Å
Ga ×8 at 0.1820 0.9601 0.3750; neighbours 3 Rh at 2.47 Å, 6 Ca at 3.10–3.42 Å
Rh ×8 at 0.8942 0.5959 0.3969; neighbours 4 Ga at 2.47–2.53 Å, 6 Ca at 3.08–3.48 Å, 1 Rh at 3.52 Å
Volume 172.8 Å³ per formula unit, formation energy -4.86 eV per formula unit

---

### Er2Pd2Pb
Space group P4/mbm (No. 127), 10 atoms in the conventional cell
Cell: a = 7.681 Å, c = 3.596 Å
Er ×4 at 0.3288 0.8288 0.5000; neighbours 6 Pd at 2.84–2.93 Å, 4 Pb at 3.37 Å, 7 Er at 3.60–4.03 Å
Pd ×4 at 0.6263 0.8737 0.0000; neighbours 1 Pd at 2.74 Å, 6 Er at 2.84–2.93 Å, 2 Pb at 3.03 Å
Pb ×2 at 0.0000 0.0000 0.0000; neighbours 4 Pd at 3.03 Å, 8 Er at 3.37 Å, 2 Pb at 3.60 Å
Volume 106.1 Å³ per formula unit, formation energy -4.74 eV per formula unit
Same arrangement of atoms: Zr2Ni2Sn

---

### HgClO4
Space group Pbcm (No. 57), 24 atoms in the conventional cell
Cell: a = 4.438 Å, b = 10.711 Å, c = 7.556 Å
Hg ×4 at 0.0068 0.2500 0.5000; neighbours 6 O at 2.07–2.68 Å
Cl ×4 at 0.4662 0.0531 0.7500; neighbours 3 O at 1.48 Å
O ×4 at 0.0878 0.3220 0.7500; neighbours 2 Hg at 2.07 Å
O ×4 at 0.1385 0.0259 0.7500; neighbours 1 Cl at 1.48 Å
O ×8 at 0.5194 0.1341 0.5916; neighbours 1 Cl at 1.50 Å, 2 Hg at 2.59–2.68 Å
Volume 89.8 Å³ per formula unit, formation energy 0.81 eV per formula unit

---

### CoSnO6F6
Space group P-1 (No. 2), 14 atoms in the conventional cell
Cell: a = 5.325 Å, b = 5.917 Å, c = 5.936 Å, α = 79.15 °, β = 81.34 °, γ = 81.20 °
Co ×1 at 0.0000 0.0000 0.0000; neighbours 6 O at 1.79–1.84 Å
Sn ×1 at 0.5000 0.5000 0.5000; neighbours 6 F at 1.96–1.98 Å
O ×2 at 0.1002 0.9768 0.2797; neighbours 1 Co at 1.79 Å
O ×2 at 0.1044 0.2783 0.9790; neighbours 1 Co at 1.79 Å
O ×2 at 0.6652 0.1037 0.0986; neighbours 1 Co at 1.84 Å
F ×2 at 0.3128 0.5984 0.2313; neighbours 1 Sn at 1.96 Å
F ×2 at 0.6809 0.7724 0.3970; neighbours 1 Sn at 1.96 Å
F ×2 at 0.2307 0.6825 0.6838; neighbours 1 Sn at 1.98 Å
Volume 180.1 Å³ per formula unit, formation energy -6.07 eV per formula unit

---

### MgZn
Space group R-3m (No. 166), 6 atoms in the conventional cell
Cell: a = 3.078 Å, c = 13.632 Å
Mg ×3 at 0.3333 0.6667 0.6667; neighbours 6 Zn at 2.88 Å, 6 Mg at 3.08 Å
Zn ×3 at 0.6667 0.3333 0.8333; neighbours 6 Mg at 2.88 Å
Volume 37.3 Å³ per formula unit, formation energy 0.06 eV per formula unit
Same arrangement of atoms: ThHg, HgTl